## Crystal structures (calculated, ±5 kJ/mol per atom)

### RbRu4O8
Space group I4/m (No. 87), 26 atoms in the conventional cell
Cell: a = 9.885 Å, c = 3.129 Å
Rb ×2 at 0.0000 0.0000 0.0000
Ru ×8 at 0.3347 0.1496 0.0000
O ×8 at 0.7981 0.8492 0.5000
O ×8 at 0.5444 0.8425 0.5000
Volume 152.9 Å³ per formula unit, formation energy −1445 kJ/mol

### YPd2Au
Space group I-4m2 (No. 119), 8 atoms in the conventional cell
Cell: a = 4.024 Å, c = 8.593 Å
Y ×2 at 0.0000 0.5000 0.2500
Pd ×2 at 0.0000 0.0000 0.0000
Pd ×2 at 0.5000 0.0000 0.2500
Au ×2 at 0.5000 0.5000 0.0000
Volume 69.6 Å³ per formula unit, formation energy −328 kJ/mol
Same arrangement of atoms: WMnRu2, TaOs2In, ScIr2Zn

### NaC2N4O4
Space group P2_1/c (No. 14), 44 atoms in the conventional cell
Cell: a = 5.879 Å, b = 8.860 Å, c = 12.813 Å, β = 113.36 °
Na ×4 at 0.6874 0.4263 0.6810
C ×4 at 0.1920 0.3023 0.8452
C ×4 at 0.3491 0.3441 0.0183
N ×4 at 0.3301 0.1726 0.8994
N ×4 at 0.4271 0.2011 0.0080
N ×4 at 0.2091 0.4129 0.9256
N ×4 at 0.4213 0.4066 0.1307
O ×4 at 0.0718 0.3111 0.7422
O ×4 at 0.5514 0.3285 0.2113
O ×4 at 0.3472 0.5330 0.1396
O ×4 at 0.0718 0.5521 0.5156
Volume 153.2 Å³ per formula unit, formation energy −173 kJ/mol

---

## Crystal structures (±0.03 eV per atom)

### BaCaI4
Space group C2/m (No. 12), 48 atoms in the conventional cell
Cell: a = 15.600 Å, b = 14.047 Å, c = 13.070 Å, β = 115.53 °
Ba ×4 at 0.7929 0.5000 0.6436; neighbours 6 I at 3.26–3.56 Å
Ba ×4 at 0.0000 0.7064 0.0000; neighbours 6 I at 3.27–3.58 Å
Ca ×4 at 0.8267 0.5000 0.1602; neighbours 6 I at 2.98–3.24 Å
Ca ×4 at 0.0000 0.6751 0.5000; neighbours 6 I at 2.97–3.22 Å
I ×8 at 0.6936 0.3351 0.0961; neighbours 1 Ca at 2.98 Å, 1 Ba at 3.27 Å
I ×8 at 0.8347 0.1937 0.4202; neighbours 1 Ca at 2.97 Å, 1 Ba at 3.26 Å
I ×4 at 0.8529 0.5000 0.4162; neighbours 3 Ca at 3.19–3.22 Å, 1 Ba at 3.48 Å
I ×4 at 0.8514 0.5000 0.9317; neighbours 1 Ca at 3.17 Å, 3 Ba at 3.47–3.58 Å
I ×8 at 0.0025 0.3516 0.2590; neighbours 2 Ca at 3.19–3.24 Å, 2 Ba at 3.47–3.56 Å
Volume 323.1 Å³ per formula unit, formation energy -10.97 eV per formula unit

### Li4Co3Ni3Sn2O16
Space group P1 (No. 1), 28 atoms in the conventional cell
Cell: a = 5.661 Å, b = 5.693 Å, c = 9.388 Å, α = 89.44 °, β = 89.90 °, γ = 60.46 °
Li ×1 at 0.3374 0.3210 0.1041; neighbours 4 O at 1.87–2.04 Å
Li ×1 at 0.9985 0.0002 0.0048; neighbours 4 O at 1.76–1.86 Å
Li ×1 at 0.9979 0.0081 0.5048; neighbours 4 O at 1.75–1.86 Å
Li ×1 at 0.6635 0.6669 0.6081; neighbours 4 O at 1.86–2.09 Å
Co ×1 at 0.1687 0.6615 0.7854; neighbours 6 O at 1.89–1.93 Å
Co ×1 at 0.6620 0.1684 0.7849; neighbours 6 O at 1.88–1.94 Å
Co ×1 at 0.8301 0.8322 0.2845; neighbours 6 O at 1.89–1.94 Å
Ni ×1 at 0.1685 0.1686 0.7848; neighbours 6 O at 1.87–1.92 Å
Ni ×1 at 0.3371 0.8301 0.2848; neighbours 6 O at 1.87–2.07 Å
Ni ×1 at 0.8318 0.3388 0.2842; neighbours 6 O at 1.87–1.92 Å
Sn ×1 at 0.3308 0.3431 0.5085; neighbours 6 O at 2.00–2.13 Å
Sn ×1 at 0.6691 0.6638 0.0061; neighbours 6 O at 2.00–2.14 Å
O ×1 at 0.1539 0.6946 0.4001; neighbours 1 Li at 1.85 Å, 1 Ni at 1.90 Å, 1 Co at 1.93 Å, 1 Sn at 2.01 Å
O ×1 at 0.4838 0.4843 0.6677; neighbours 1 Li at 1.86 Å, 2 Co at 1.91 Å, 1 Sn at 2.08 Å
O ×1 at 0.3326 0.3303 0.8868; neighbours 1 Ni at 1.87 Å, 2 Co at 1.89 Å, 1 Li at 2.04 Å
O ×1 at 0.0000 0.0010 0.6914; neighbours 1 Li at 1.75 Å, 1 Ni at 1.87 Å, 2 Co at 1.88 Å
O ×1 at 0.0007 0.0062 0.1924; neighbours 1 Li at 1.76 Å, 2 Ni at 1.87 Å, 1 Co at 1.89 Å
O ×1 at 0.6827 0.1596 0.3954; neighbours 1 Li at 1.86 Å, 1 Ni at 1.92 Å, 1 Co at 1.94 Å, 1 Sn at 2.04 Å
O ×1 at 0.0301 0.4837 0.6711; neighbours 1 Ni at 1.88 Å, 1 Co at 1.90 Å, 1 Li at 1.90 Å, 1 Sn at 2.13 Å
O ×1 at 0.4803 0.0340 0.6682; neighbours 1 Ni at 1.89 Å, 1 Co at 1.91 Å, 1 Li at 1.91 Å, 1 Sn at 2.13 Å
O ×1 at 0.8448 0.8410 0.8989; neighbours 1 Li at 1.83 Å, 2 Co at 1.93 Å, 1 Sn at 2.00 Å
O ×1 at 0.1443 0.1788 0.4018; neighbours 1 Li at 1.83 Å, 2 Ni at 1.89–2.06 Å, 1 Sn at 2.00 Å
O ×1 at 0.5175 0.9612 0.1654; neighbours 1 Li at 1.87 Å, 1 Ni at 1.89 Å, 1 Co at 1.91 Å, 1 Sn at 2.11 Å
O ×1 at 0.9711 0.5163 0.1709; neighbours 1 Ni at 1.88 Å, 1 Co at 1.91 Å, 1 Li at 1.91 Å, 1 Sn at 2.14 Å
O ×1 at 0.6659 0.6611 0.3851; neighbours 2 Ni at 1.87 Å, 1 Co at 1.89 Å, 1 Li at 2.09 Å
O ×1 at 0.3140 0.8435 0.8972; neighbours 1 Li at 1.86 Å, 1 Ni at 1.92 Å, 1 Co at 1.93 Å, 1 Sn at 2.02 Å
O ×1 at 0.5345 0.4901 0.1588; neighbours 1 Li at 1.87 Å, 2 Ni at 1.88–2.07 Å, 1 Sn at 2.08 Å
O ×1 at 0.8480 0.3121 0.8961; neighbours 1 Li at 1.84 Å, 1 Ni at 1.90 Å, 1 Co at 1.93 Å, 1 Sn at 2.03 Å
Volume 263.3 Å³ per formula unit, formation energy -44.47 eV per formula unit

### Li2MnO2F
Space group P-1 (No. 2), 24 atoms in the conventional cell
Cell: a = 4.994 Å, b = 5.078 Å, c = 9.673 Å, α = 79.69 °, β = 87.35 °, γ = 61.42 °
Li ×1 at 0.5000 0.5000 0.0000; neighbours 2 F at 2.03 Å, 4 O at 2.06–2.14 Å
Li ×1 at 0.5000 0.0000 0.5000; neighbours 4 O at 2.01–2.33 Å, 2 F at 2.06 Å
Li ×2 at 0.5311 0.7283 0.2450; neighbours 4 O at 1.97–2.12 Å, 2 F at 2.06–2.27 Å
Li ×2 at 0.8239 0.8233 0.9916; neighbours 2 F at 1.98–2.13 Å, 4 O at 1.99–2.36 Å
Li ×2 at 0.7951 0.3775 0.5023; neighbours 4 O at 1.94–2.15 Å, 2 F at 2.05–2.34 Å
Mn ×2 at 0.8272 0.5826 0.7483; neighbours 4 O at 1.89–1.96 Å, 2 F at 2.18–2.19 Å
Mn ×2 at 0.1841 0.9118 0.7481; neighbours 4 O at 1.88–2.07 Å, 2 F at 2.01–2.29 Å
O ×2 at 0.1399 0.5785 0.8593; neighbours 2 Mn at 1.93 Å, 4 Li at 2.03–2.21 Å
O ×2 at 0.8654 0.7081 0.3547; neighbours 2 Mn at 1.91–1.94 Å, 4 Li at 1.97–2.33 Å
O ×2 at 0.4878 0.1488 0.1393; neighbours 2 Mn at 1.88–1.96 Å, 4 Li at 1.99–2.36 Å
O ×2 at 0.5151 0.6326 0.6270; neighbours 2 Mn at 1.89–2.07 Å, 4 Li at 1.94–2.12 Å
F ×2 at 0.8170 0.2004 0.8875; neighbours 4 Li at 1.98–2.13 Å, 2 Mn at 2.18–2.29 Å
F ×2 at 0.1601 0.0204 0.3785; neighbours 2 Mn at 2.01–2.19 Å, 4 Li at 2.05–2.34 Å
Volume 52.9 Å³ per formula unit, formation energy -14.58 eV per formula unit

### Tl4MgMo2O8
Space group P1 (No. 1), 15 atoms in the conventional cell
Cell: a = 5.979 Å, b = 6.084 Å, c = 9.165 Å, α = 85.74 °, β = 87.32 °, γ = 61.42 °
Mg ×1 at 0.9987 0.0306 0.2368; neighbours 3 O at 1.88–1.92 Å
Tl ×1 at 0.3513 0.2869 0.7959; neighbours 4 O at 2.51–3.04 Å
Tl ×1 at 0.0070 0.9391 0.9254; neighbours 3 O at 2.40–2.52 Å
Tl ×1 at 0.6547 0.6745 0.2132; neighbours 4 O at 2.52–2.94 Å
Tl ×1 at 0.9492 0.0265 0.5533; neighbours 4 O at 2.51–2.98 Å
Mo ×1 at 0.6586 0.6471 0.6782; neighbours 4 O at 1.78–1.86 Å
Mo ×1 at 0.3302 0.3515 0.3342; neighbours 4 O at 1.76–1.88 Å
O ×1 at 0.1647 0.2343 0.2291; neighbours 1 Mo at 1.81 Å, 1 Mg at 1.92 Å, 1 Tl at 2.94 Å
O ×1 at 0.7641 0.6135 0.4928; neighbours 1 Mo at 1.78 Å, 1 Tl at 2.63 Å
O ×1 at 0.7702 0.3223 0.7558; neighbours 1 Mo at 1.85 Å, 3 Tl at 2.51–2.62 Å
O ×1 at 0.7716 0.8499 0.7554; neighbours 1 Mo at 1.86 Å, 3 Tl at 2.40–2.68 Å
O ×1 at 0.6475 0.2622 0.2441; neighbours 1 Mo at 1.87 Å, 1 Mg at 1.89 Å, 1 Tl at 2.52 Å
O ×1 at 0.3193 0.7978 0.7324; neighbours 1 Mo at 1.84 Å, 3 Tl at 2.40–3.04 Å
O ×1 at 0.2277 0.6897 0.2807; neighbours 1 Mo at 1.88 Å, 1 Mg at 1.88 Å, 1 Tl at 2.56 Å
O ×1 at 0.3853 0.2741 0.5226; neighbours 1 Mo at 1.76 Å, 2 Tl at 2.51–2.98 Å
Volume 291.9 Å³ per formula unit, formation energy -21.60 eV per formula unit